Au–Cl compounds (computed, from a machine-learned potential, ±0.7 kcal/mol per atom of the compound)

| compound | Cl per Au | formation energy per Au (kcal/mol) | formation energy per Cl (kcal/mol) |
| --- | --- | --- | --- |
| AuCl2 | 2.00 | -19 | -9 |
| AuCl3 | 3.00 | -29 | -10 |

2 AuCl2 + Cl2 → 2 AuCl3: -21 ± 4 kcal/mol, or -10 per Cl

Au–F compounds

compound: Au3F8, AuF3, AuF5
F per Au: 2.67, 3.00, 5.00
formation energy per Au (kcal/mol): −79, −88, −97
formation energy per F (kcal/mol): −30, −29, −19

AuF3 + F2 -> AuF5: −8 ± 3 kcal/mol, or −4 per F